Crystal structure (computed, ±3 kJ/mol per atom)

SrLa3Mn4O10
Space group C2 (No. 5), 72 atoms in the conventional cell
Cell: a = 17.197 Å, b = 5.440 Å, c = 11.360 Å, β = 109.37 °
Sr ×4; neighbours 8 O at 2.45–2.88 Å
La ×4; neighbours 9 O at 2.39–3.22 Å
La ×4; neighbours 9 O at 2.32–3.40 Å
La ×4; neighbours 9 O at 2.35–3.30 Å
Mn ×4; neighbours 4 O at 1.97–2.12 Å
Mn ×4; neighbours 4 O at 2.01–2.08 Å
Mn ×2; neighbours 6 O at 1.90–2.25 Å
Mn ×2; neighbours 6 O at 1.89–2.29 Å
Mn ×4; neighbours 6 O at 2.05–2.28 Å
O ×4; neighbours 2 Mn at 2.01–2.29 Å, 3 La at 2.39–2.98 Å
O ×4; neighbours 2 Mn at 1.97–2.25 Å, 1 Sr at 2.49 Å, 3 La at 2.55–3.22 Å
O ×4; neighbours 2 Mn at 1.90–2.06 Å, 3 La at 2.55–2.78 Å, 1 Sr at 2.88 Å
O ×4; neighbours 2 Mn at 1.89–2.05 Å, 3 La at 2.63–2.75 Å, 1 Sr at 2.71 Å
O ×4; neighbours 2 Mn at 2.00–2.28 Å, 4 La at 2.42–3.30 Å
O ×4; neighbours 2 Mn at 2.01–2.15 Å, 2 La at 2.35–3.40 Å, 2 Sr at 2.68–2.84 Å
O ×4; neighbours 2 Mn at 2.06–2.08 Å, 1 La at 2.32 Å, 1 Sr at 2.45 Å
O ×4; neighbours 2 Mn at 2.09–2.12 Å, 2 La at 2.40 Å
O ×4; neighbours 2 Mn at 1.91–2.06 Å, 3 La at 2.54–2.75 Å, 1 Sr at 2.82 Å
O ×4; neighbours 2 Mn at 1.91–2.06 Å, 3 La at 2.54–2.74 Å, 1 Sr at 2.66 Å
Volume 250.6 Å³ per formula unit, formation energy -4990 kJ/mol